## Crystal structures (computed, ±0.7 kcal/mol per atom)

### ZnFe2O4
Space group P1 (No. 1), 70 atoms in the conventional cell
Cell: a = 5.918 Å, b = 5.929 Å, c = 24.455 Å, α = 83.17 °, β = 83.07 °, γ = 60.12 °
Zn: neighbours 4 to 6 O at 1.94–2.15 Å
Fe: neighbours 4 to 6 O at 1.86–2.09 Å
O: neighbours 1 to 4 Fe at 1.86–2.09 Å, 0 to 3 Zn at 1.94–2.15 Å
Volume 73.7 Å³ per formula unit, formation energy −279 kcal/mol

### MgIO12
Space group Pc (No. 7), 28 atoms in the conventional cell
Cell: a = 7.538 Å, b = 10.189 Å, c = 8.195 Å, β = 117.30 °
Mg ×2 at 0.5595 0.5812 0.6824; neighbours 5 O at 1.92–2.34 Å
I ×2 at 0.5259 0.6863 0.2597; neighbours 6 O at 1.79–2.19 Å
O ×2 at 0.6369 0.8593 0.2943; neighbours 1 I at 1.92 Å
O ×2 at 0.3964 0.8527 0.1847; neighbours 1 I at 1.91 Å
O ×2 at 0.3414 0.5640 0.1349; neighbours 1 I at 1.80 Å, 1 Mg at 2.11 Å
O ×2 at 0.7354 0.5785 0.3145; neighbours 1 I at 1.80 Å, 1 Mg at 2.06 Å
O ×2 at 0.5148 0.6873 0.4728; neighbours 1 I at 1.79 Å, 1 Mg at 1.92 Å
O ×2 at 0.5384 0.7201 0.0012; neighbours 1 O at 1.30 Å, 1 I at 2.19 Å
O ×2 at 0.5321 0.8626 0.7227; neighbours 1 O at 1.25 Å
O ×2 at 0.7185 0.8595 0.7938; neighbours 2 O at 1.25–1.28 Å
O ×2 at 0.5431 0.6063 0.9314; neighbours 1 O at 1.30 Å, 1 Mg at 2.12 Å
O ×2 at 0.0281 0.5674 0.7184; neighbours 1 O at 1.21 Å
O ×2 at 0.1025 0.6606 0.6824; neighbours 1 O at 1.21 Å
O ×2 at 0.7991 0.7453 0.8228; neighbours 1 O at 1.28 Å, 1 Mg at 2.34 Å
Volume 279.7 Å³ per formula unit, formation energy −46 kcal/mol

### LiGaAs2O7
Space group C2 (No. 5), 22 atoms in the conventional cell
Cell: a = 6.606 Å, b = 8.155 Å, c = 4.684 Å, β = 104.06 °
Li ×2 at 0.0000 0.2490 0.0000; neighbours 4 O at 2.01–2.05 Å
Ga ×2 at 0.0000 0.6246 0.0000; neighbours 6 O at 1.91–2.00 Å
As ×4 at 0.2841 0.4638 0.5931; neighbours 4 O at 1.65–1.73 Å
O ×4 at 0.2497 0.6073 0.8317; neighbours 1 As at 1.67 Å, 1 Ga at 2.00 Å, 1 Li at 2.01 Å
O ×4 at 0.1655 0.7799 0.2622; neighbours 1 As at 1.65 Å, 1 Ga at 1.91 Å
O ×4 at 0.8940 0.4436 0.7261; neighbours 1 As at 1.67 Å, 1 Ga at 1.97 Å, 1 Li at 2.05 Å
O ×2 at 0.0000 0.0478 0.5000; neighbours 2 As at 1.73 Å
Volume 122.4 Å³ per formula unit, formation energy −466 kcal/mol

* * *

## Crystal structure

Nb3AsTe3
Space group P6_3/m (No. 176), 14 atoms in the conventional cell
Cell: a = 10.365 Å, c = 3.562 Å
Nb ×6 at 0.6231 0.1262 0.7500; neighbours 2 As at 2.65 Å, 4 Te at 2.75–2.91 Å, 6 Nb at 3.14–3.56 Å
Te ×6 at 0.7237 0.6710 0.7500; neighbours 4 Nb at 2.75–2.91 Å
As ×2 at 0.3333 0.6667 0.7500; neighbours 6 Nb at 2.65 Å
Volume 165.7 Å³ per formula unit, formation energy -108 kcal/mol